# Relaxed crystal structures (calculated, ±5 kJ/mol per atom)

### BaSm2Te4
Space group Pnma (No. 62), 28 atoms in the conventional cell
Cell: a = 13.659 Å, b = 4.502 Å, c = 16.323 Å
Ba ×4; neighbours 8 Te at 3.53–3.74 Å, 7 Sm at 4.38–5.08 Å, 2 Ba at 4.50 Å
Sm ×4; neighbours 6 Te at 3.07–3.13 Å, 4 Sm at 4.48–4.50 Å, 5 Ba at 4.84–5.08 Å
Sm ×4; neighbours 6 Te at 3.08–3.13 Å, 2 Ba at 4.38–4.53 Å, 4 Sm at 4.50–4.56 Å
Te ×4; neighbours 3 Sm at 3.07–3.10 Å, 2 Ba at 3.70–3.74 Å
Te ×4; neighbours 3 Sm at 3.11 Å, 2 Ba at 3.53 Å
Te ×4; neighbours 3 Sm at 3.13 Å, 2 Ba at 3.53 Å
Te ×4; neighbours 3 Sm at 3.08–3.12 Å, 2 Ba at 3.54 Å
Volume 250.9 Å³ per formula unit, formation energy -1225 kJ/mol

### Ba5Sn3
Space group I4/mcm (No. 140), 32 atoms in the conventional cell
Cell: a = 8.963 Å, c = 16.871 Å
Ba ×16; neighbours 5 Sn at 3.55–3.76 Å, 11 Ba at 4.05–4.84 Å
Ba ×4; neighbours 6 Sn at 3.60–4.22 Å, 8 Ba at 4.08 Å
Sn ×4; neighbours 10 Ba at 3.76–4.22 Å
Sn ×8; neighbours 1 Sn at 2.92 Å, 8 Ba at 3.55–3.61 Å
Volume 338.8 Å³ per formula unit, formation energy -574 kJ/mol

### Ba3SrSn12
Space group Pmm2 (No. 25), 16 atoms in the conventional cell
Cell: a = 5.447 Å, b = 7.139 Å, c = 12.359 Å
Ba ×1; neighbours 12 Sn at 3.59–3.64 Å, 6 Ba at 4.94 Å
Ba ×1; neighbours 12 Sn at 3.56–3.59 Å, 2 Ba at 4.94 Å, 4 Sr at 4.94 Å
Ba ×1; neighbours 12 Sn at 3.59–3.63 Å, 4 Ba at 4.94 Å, 2 Sr at 4.94 Å
Sr ×1; neighbours 12 Sn at 3.54–3.58 Å, 6 Ba at 4.94 Å
Sn ×1; neighbours 6 Sn at 3.06–3.24 Å, 2 Sr at 3.56 Å, 2 Ba at 3.58 Å
Sn ×1; neighbours 6 Sn at 3.04–3.24 Å, 4 Ba at 3.59–3.64 Å
Sn ×2; neighbours 6 Sn at 3.04–3.25 Å, 2 Ba at 3.56–3.60 Å, 2 Sr at 3.58 Å
Sn ×2; neighbours 6 Sn at 3.02–3.25 Å, 4 Ba at 3.56–3.63 Å
Sn ×1; neighbours 6 Sn at 3.04–3.25 Å, 2 Sr at 3.58 Å, 2 Ba at 3.58 Å
Sn ×1; neighbours 6 Sn at 3.05–3.23 Å, 4 Ba at 3.59–3.63 Å
Sn ×2; neighbours 6 Sn at 3.04–3.25 Å, 1 Sr at 3.54 Å, 3 Ba at 3.59–3.62 Å
Sn ×2; neighbours 6 Sn at 3.04–3.24 Å, 1 Sr at 3.54 Å, 3 Ba at 3.62 Å
Volume 480.6 Å³ per formula unit, formation energy -796 kJ/mol

### Ba2ZnSn
Space group Amm2 (No. 38), 8 atoms in the conventional cell
Cell: a = 3.982 Å, b = 8.795 Å, c = 7.784 Å
Ba ×4; neighbours 4 Zn at 3.52–3.67 Å, 4 Sn at 3.54–3.65 Å, 6 Ba at 3.75–5.05 Å
Zn ×2; neighbours 1 Sn at 2.92 Å, 8 Ba at 3.52–3.67 Å
Sn ×2; neighbours 1 Zn at 2.92 Å, 8 Ba at 3.54–3.65 Å
Volume 136.3 Å³ per formula unit, formation energy -185 kJ/mol